# Crystal structures (calculated, ±0.03 eV/atom)

Cs2Ba3P4O14
Space group P2_12_12_1 (No. 19), 92 atoms in the conventional cell
Cell: a = 8.963 Å, b = 9.541 Å, c = 18.635 Å
Cs ×4 at 0.7293 0.1664 0.3288; neighbours 11 O at 3.04–3.79 Å
Cs ×4 at 0.9176 0.3050 0.1271; neighbours 13 O at 2.92–3.99 Å
Ba ×4 at 0.4368 0.0297 0.4915; neighbours 8 O at 2.60–3.01 Å
Ba ×4 at 0.5845 0.6439 0.3857; neighbours 10 O at 2.55–3.62 Å
Ba ×4 at 0.2511 0.3336 0.3367; neighbours 7 O at 2.66–2.86 Å
P ×4 at 0.7856 0.9087 0.4929; neighbours 4 O at 1.51–1.63 Å
P ×4 at 0.5212 0.3736 0.5116; neighbours 4 O at 1.51–1.62 Å
P ×4 at 0.8806 0.5436 0.2950; neighbours 4 O at 1.51–1.62 Å
P ×4 at 0.6061 0.4551 0.2134; neighbours 4 O at 1.51–1.64 Å
O ×4 at 0.1469 0.0216 0.4971; neighbours 1 P at 1.51 Å, 2 Ba at 2.60–2.75 Å, 1 Cs at 3.16 Å
O ×4 at 0.6669 0.8888 0.4359; neighbours 1 P at 1.52 Å, 2 Ba at 2.62–2.67 Å, 2 Cs at 3.36–3.99 Å
O ×4 at 0.7207 0.9648 0.5623; neighbours 1 P at 1.52 Å, 3 Ba at 2.70–3.56 Å, 1 Cs at 3.10 Å
O ×4 at 0.5467 0.2634 0.5686; neighbours 1 P at 1.51 Å, 2 Ba at 2.71–2.83 Å, 1 Cs at 3.49 Å
O ×4 at 0.3836 0.4660 0.5427; neighbours 2 P at 1.62 Å, 2 Cs at 3.04–3.23 Å
O ×4 at 0.4710 0.3095 0.4411; neighbours 1 P at 1.52 Å, 3 Ba at 2.78–3.50 Å, 1 Cs at 3.41 Å
O ×4 at 0.4966 0.4814 0.2745; neighbours 1 P at 1.52 Å, 2 Ba at 2.71–2.86 Å, 2 Cs at 3.30–3.79 Å
O ×4 at 0.5899 0.3123 0.1800; neighbours 1 P at 1.51 Å, 1 Ba at 2.55 Å, 2 Cs at 3.10–3.34 Å
O ×4 at 0.6128 0.5733 0.1590; neighbours 1 P at 1.52 Å, 2 Ba at 2.77–2.87 Å, 2 Cs at 3.20–3.79 Å
O ×4 at 0.7723 0.4409 0.2490; neighbours 2 P at 1.62 Å, 2 Cs at 2.92–3.04 Å, 1 Ba at 3.62 Å
O ×4 at 0.8525 0.5039 0.3729; neighbours 1 P at 1.52 Å, 2 Ba at 2.66–2.76 Å, 2 Cs at 3.50–3.54 Å
O ×4 at 0.8227 0.6909 0.2810; neighbours 1 P at 1.52 Å, 2 Ba at 2.66–2.93 Å, 1 Cs at 3.09 Å
O ×4 at 0.0371 0.5132 0.2698; neighbours 1 P at 1.51 Å, 1 Ba at 2.86 Å, 3 Cs at 3.15–3.49 Å
O ×4 at 0.8849 0.7823 0.5040; neighbours 1 P at 1.51 Å, 2 Ba at 2.81–3.01 Å, 2 Cs at 3.03–3.65 Å
Volume 398.4 Å³ per formula unit, formation energy -2.974 eV/atom

---

Zn3Cu2As4O16
Space group P1 (No. 1), 25 atoms in the conventional cell
Cell: a = 5.248 Å, b = 6.880 Å, c = 9.197 Å, α = 81.76 °, β = 79.90 °, γ = 69.41 °
Zn ×1 at 0.5849 0.8502 0.1048; neighbours 4 O at 1.92–2.22 Å
Zn ×1 at 0.1244 0.8127 0.6196; neighbours 5 O at 1.91–2.30 Å
Zn ×1 at 0.8714 0.1787 0.4068; neighbours 6 O at 1.98–2.20 Å
Cu ×1 at 0.2306 0.4932 0.2439; neighbours 4 O at 1.80–1.85 Å
Cu ×1 at 0.7476 0.4927 0.7557; neighbours 4 O at 1.79–1.91 Å
As ×1 at 0.7179 0.7215 0.4334; neighbours 4 O at 1.64–1.72 Å
As ×1 at 0.2087 0.7150 0.9343; neighbours 4 O at 1.65–1.73 Å
As ×1 at 0.7821 0.2777 0.0742; neighbours 4 O at 1.63–1.75 Å
As ×1 at 0.3104 0.2739 0.5656; neighbours 4 O at 1.65–1.75 Å
O ×1 at 0.5423 0.5127 0.1326; neighbours 1 As at 1.75 Å, 1 Cu at 1.81 Å
O ×1 at 0.0771 0.4900 0.6398; neighbours 1 As at 1.70 Å, 1 Cu at 1.86 Å, 1 Zn at 2.30 Å
O ×1 at 0.9227 0.4867 0.3716; neighbours 1 As at 1.71 Å, 1 Cu at 1.83 Å, 1 Zn at 2.20 Å
O ×1 at 0.4292 0.4878 0.8620; neighbours 1 As at 1.73 Å, 1 Cu at 1.79 Å
O ×1 at 0.0128 0.1872 0.1924; neighbours 1 As at 1.67 Å, 1 Zn at 1.98 Å
O ×1 at 0.6135 0.1879 0.6236; neighbours 1 As at 1.65 Å, 1 Zn at 2.20 Å
O ×1 at 0.4849 0.8399 0.3222; neighbours 1 As at 1.64 Å, 1 Zn at 1.97 Å
O ×1 at 0.9667 0.8168 0.8235; neighbours 1 As at 1.66 Å, 1 Zn at 1.91 Å
O ×1 at 0.6100 0.1248 0.0638; neighbours 1 As at 1.63 Å, 1 Zn at 1.92 Å
O ×1 at 0.1562 0.1032 0.5522; neighbours 1 As at 1.67 Å, 2 Zn at 2.06 Å
O ×1 at 0.0245 0.6532 0.0988; neighbours 1 As at 1.73 Å, 1 Cu at 1.85 Å, 1 Zn at 2.22 Å
O ×1 at 0.5487 0.6642 0.6023; neighbours 1 As at 1.72 Å, 1 Cu at 1.91 Å, 1 Zn at 2.09 Å
O ×1 at 0.4373 0.3495 0.3862; neighbours 1 As at 1.75 Å, 1 Cu at 1.80 Å, 1 Zn at 2.19 Å
O ×1 at 0.9388 0.3551 0.9065; neighbours 1 As at 1.72 Å, 1 Cu at 1.81 Å
O ×1 at 0.9216 0.8578 0.4472; neighbours 1 As at 1.68 Å, 2 Zn at 1.99–2.11 Å
O ×1 at 0.3664 0.8786 0.9504; neighbours 1 As at 1.65 Å, 1 Zn at 1.92 Å
Volume 304.9 Å³ per formula unit, formation energy -1.331 eV/atom